Relaxed crystal structures (calculated, machine-learned potential, ±1.2 kcal/mol per atom)

### AgCa2AlO5
Space group Cc (No. 9), 36 atoms in the conventional cell
Cell: a = 16.855 Å, b = 5.706 Å, c = 5.059 Å, β = 107.41 °
Ca ×4; neighbours 6 O at 2.29–2.81 Å
Ca ×4; neighbours 6 O at 2.29–2.77 Å
Al ×4; neighbours 4 O at 1.74–1.80 Å
Ag ×4; neighbours 6 O at 1.99–2.58 Å
O ×4; neighbours 2 Al at 1.79 Å, 2 Ca at 2.37 Å
O ×4; neighbours 1 Al at 1.74 Å, 3 Ca at 2.29–2.81 Å, 1 Ag at 2.58 Å
O ×4; neighbours 1 Al at 1.74 Å, 3 Ca at 2.29–2.77 Å, 1 Ag at 2.57 Å
O ×4; neighbours 2 Ag at 2.00 Å, 2 Ca at 2.36–2.41 Å
O ×4; neighbours 2 Ag at 1.99–2.02 Å, 2 Ca at 2.37–2.43 Å
Volume 116.1 Å³ per formula unit, formation energy -494 kcal/mol

### Ag3Ca4Al11Si13O48
Space group P1 (No. 1), 79 atoms in the conventional cell
Cell: a = 11.992 Å, b = 12.026 Å, c = 12.730 Å, α = 89.16 °, β = 89.38 °, γ = 89.65 °
Ca: neighbours 5 O at 2.16–2.70 Å
Al: neighbours 4 O at 1.66–1.81 Å
Si: neighbours 4 O at 1.56–1.66 Å
Ag: neighbours 3 to 4 O at 2.15–2.73 Å
O: neighbours 0 to 2 Si at 1.56–1.66 Å, 0 to 2 Al at 1.66–1.81 Å, 0 to 1 Ag at 2.15–2.73 Å, 0 to 2 Ca at 2.16–2.70 Å
Volume 1835.6 Å³ per formula unit, formation energy -5523 kcal/mol

### Ag7Ca2Al11Si13O48
Space group P1 (No. 1), 81 atoms in the conventional cell
Cell: a = 11.955 Å, b = 11.970 Å, c = 12.824 Å, α = 89.32 °, β = 89.62 °, γ = 89.99 °
Ca: neighbours 5 O at 2.18–2.47 Å
Al: neighbours 4 O at 1.65–1.82 Å
Si: neighbours 4 O at 1.56–1.67 Å
Ag: neighbours 2 to 4 O at 2.15–2.76 Å
O: neighbours 0 to 2 Si at 1.56–1.67 Å, 0 to 2 Ag at 2.15–2.76 Å, 0 to 2 Al at 1.65–1.82 Å, 0 to 2 Ca at 2.18–2.47 Å
Volume 1834.9 Å³ per formula unit, formation energy -5190 kcal/mol

### CeAgAl3
Space group I4mm (No. 107), 10 atoms in the conventional cell
Cell: a = 4.296 Å, c = 11.044 Å
Ce ×2; neighbours 12 Al at 3.21–3.60 Å, 5 Ag at 3.38–4.04 Å, 4 Ce at 4.30 Å
Al ×4; neighbours 2 Ag at 2.57 Å, 2 Al at 2.68 Å, 4 Ce at 3.40–3.60 Å
Al ×2; neighbours 1 Ag at 2.50 Å, 4 Al at 2.68 Å, 4 Ce at 3.21 Å
Ag ×2; neighbours 5 Al at 2.50–2.57 Å, 5 Ce at 3.38–4.04 Å
Volume 101.9 Å³ per formula unit, formation energy -52 kcal/mol

### CeAg2Al
Space group Fm-3m (No. 225), 16 atoms in the conventional cell
Cell: a = 6.965 Å
Ce ×4; neighbours 8 Ag at 3.02 Å, 6 Al at 3.48 Å, 12 Ce at 4.92 Å
Al ×4; neighbours 8 Ag at 3.02 Å, 6 Ce at 3.48 Å
Ag ×8; neighbours 4 Al at 3.02 Å, 4 Ce at 3.02 Å, 6 Ag at 3.48 Å
Volume 84.5 Å³ per formula unit, formation energy -24 kcal/mol

### CeAg3Al2
Space group Cmmm (No. 65), 12 atoms in the conventional cell
Cell: a = 5.425 Å, b = 9.663 Å, c = 4.475 Å
Ce ×2; neighbours 10 Ag at 3.13–3.52 Å, 8 Al at 3.56 Å, 2 Ce at 4.47 Å
Al ×4; neighbours 2 Al at 2.71 Å, 6 Ag at 2.71–2.77 Å, 4 Ce at 3.56 Å
Ag ×4; neighbours 4 Al at 2.71 Å, 5 Ag at 2.81–3.40 Å, 3 Ce at 3.13–3.20 Å
Ag ×2; neighbours 4 Al at 2.77 Å, 4 Ag at 2.81 Å, 4 Ce at 3.52 Å
Volume 117.3 Å³ per formula unit, formation energy -45 kcal/mol

### K2AgAlCl6
Space group Fm-3m (No. 225), 40 atoms in the conventional cell
Cell: a = 9.942 Å
K ×8; neighbours 12 Cl at 3.52 Å
Al ×4; neighbours 6 Cl at 2.31 Å
Ag ×4; neighbours 6 Cl at 2.66 Å
Cl ×24; neighbours 1 Al at 2.31 Å, 1 Ag at 2.66 Å, 4 K at 3.52 Å
Volume 245.7 Å³ per formula unit, formation energy -410 kcal/mol

### AgAl2Cl5O
Space group Pbca (No. 61), 72 atoms in the conventional cell
Cell: a = 11.159 Å, b = 12.123 Å, c = 12.811 Å
Al ×8; neighbours 1 O at 1.76 Å, 3 Cl at 2.13 Å
Al ×8; neighbours 2 O at 1.79 Å, 2 Cl at 2.11 Å
Ag ×8; neighbours 5 Cl at 2.62–2.84 Å
Cl ×8; neighbours 1 Al at 2.13 Å, 1 Ag at 2.84 Å
Cl ×8; neighbours 1 Al at 2.13 Å, 1 Ag at 2.62 Å
Cl ×8; neighbours 1 Al at 2.11 Å, 1 Ag at 2.70 Å
Cl ×8; neighbours 1 Al at 2.13 Å, 1 Ag at 2.69 Å
Cl ×8; neighbours 1 Al at 2.12 Å, 1 Ag at 2.64 Å
O ×8; neighbours 3 Al at 1.76–1.80 Å
Volume 216.6 Å³ per formula unit, formation energy -392 kcal/mol